Formation energy in kcal/mol of ZnA2X4, Fd-3m (calculated, machine-learned potential, ±0.7 kcal/mol per atom)

A \ X  O     S     Se
Sc     -539  -304  -268
Ti     -446  -223
V      -388  -169
Mn           -137  -119

Formation energy in kcal/mol of Na3XASi2SO12, Cc

| A \ X | Al | Ga | In |
| --- | --- | --- | --- |
| Ti | −1243 | −1171 |  |
| Zr | −1268 |  | −1190 |
| Hf | −1275 | −1207 | −1196 |

Volume per formula unit in Å³ of NaAX2, R-3m (±2%)

| A \ X | O | S | Se |
| --- | --- | --- | --- |
| Ce |  | 97.5 | 109.0 |
| Nd |  | 94.8 | 106.0 |
| Gd |  | 90.9 | 102.0 |
| Dy |  | 89.3 | 100.7 |
| Ho | 54.5 | 88.6 | 100.1 |
| Er | 53.9 | 87.8 | 99.3 |
| Tm | 53.2 | 87.1 |  |
| Yb | 52.7 | 86.3 |  |

Formation energy in eV/atom of Rb2AgAX6, Fm-3m (±0.03 eV/atom)

A \ X  F       Cl      Br
Al     −3.089  −1.820
In     −2.585  −1.631  −1.306
Tl             −1.407  −1.123

Formation energy in kJ/mol of RbA2X5, P2_1/c (±3 kJ/mol per atom)

A \ X,Cl,Br,I
Nd,,-1577,-1241
Sm,-2057,-1764,-1422
Eu,-2105,,-1466

Volume per formula unit in Å³ of RbAX2, R-3m (±2%)

| A \ X | O | S | Se |
| --- | --- | --- | --- |
| La | 77.9 | 120.0 | 132.7 |
| Ce |  | 117.1 | 130.0 |
| Pr | 74.4 | 115.3 | 128.0 |
| Nd | 73.4 | 113.9 | 126.6 |
| Sm | 71.3 | 111.5 | 124.2 |
| Eu | 70.6 | 110.6 |  |
| Gd | 69.8 | 109.0 | 121.5 |
| Tb |  | 108.0 | 120.6 |
| Dy | 67.8 | 107.5 |  |
| Ho | 67.1 | 106.6 | 119.3 |
| Er | 66.4 | 105.8 | 118.5 |
| Tm | 65.7 | 104.8 |  |
| Yb | 65.0 | 103.8 |  |
| Lu | 64.4 | 102.6 | 114.9 |